## Crystal structure (computed, ±0.05 eV/atom)

### YbZn2Si2
Space group I4/mmm (No. 139), 10 atoms in the conventional cell
Cell: a = 4.156 Å, c = 10.246 Å
Yb ×2 at 0.0000 0.0000 0.0000; neighbours 8 Si at 3.16 Å, 8 Zn at 3.30 Å, 4 Yb at 4.16 Å
Zn ×4 at 0.0000 0.5000 0.2500; neighbours 4 Si at 2.50 Å, 4 Zn at 2.94 Å, 4 Yb at 3.30 Å
Si ×4 at 0.0000 0.0000 0.3864; neighbours 1 Si at 2.33 Å, 4 Zn at 2.50 Å, 4 Yb at 3.16 Å
Volume 88.5 Å³ per formula unit, formation energy −0.306 eV/atom

* * *

## Crystal structures (±6 kJ/mol per atom)

### Li5Mn3O8
Space group P2/m (No. 10), 16 atoms in the conventional cell
Cell: a = 5.707 Å, b = 2.809 Å, c = 8.391 Å, β = 90.13 °
Li ×1; neighbours 6 O at 2.02–2.04 Å
Li ×1; neighbours 6 O at 2.09 Å
Li ×1; neighbours 6 O at 2.00–2.10 Å
Li ×2; neighbours 5 O at 1.98–2.12 Å
Mn ×1; neighbours 6 O at 1.93–2.16 Å, 2 Mn at 2.81 Å
Mn ×2; neighbours 6 O at 1.77–2.09 Å, 2 Mn at 2.81 Å
O ×2; neighbours 3 Mn at 1.94–2.16 Å, 3 Li at 2.04–2.12 Å
O ×2; neighbours 1 Mn at 1.77 Å, 5 Li at 1.98–2.02 Å
O ×2; neighbours 3 Mn at 1.93–2.09 Å, 2 Li at 2.09 Å
O ×2; neighbours 2 Mn at 1.91 Å, 4 Li at 2.10 Å
Volume 134.5 Å³ per formula unit, formation energy -3330 kJ/mol

### CaTeO3
Space group P2_1/c (No. 14), 60 atoms in the conventional cell
Cell: a = 8.386 Å, b = 5.675 Å, c = 22.560 Å, β = 110.85 °
Ca ×4; neighbours 7 O at 2.30–2.55 Å
Ca ×4; neighbours 8 O at 2.35–2.71 Å
Ca ×4; neighbours 7 O at 2.21–3.04 Å
Te ×4; neighbours 3 O at 1.84 Å
Te ×4; neighbours 3 O at 1.86 Å
Te ×4; neighbours 3 O at 1.85 Å
O ×4; neighbours 1 Te at 1.85 Å, 2 Ca at 2.35–2.49 Å
O ×4; neighbours 1 Te at 1.87 Å, 3 Ca at 2.30–2.71 Å
O ×4; neighbours 1 Te at 1.87 Å, 2 Ca at 2.30–2.49 Å
O ×4; neighbours 1 Te at 1.86 Å, 3 Ca at 2.21–2.70 Å
O ×4; neighbours 1 Te at 1.84 Å, 1 Ca at 2.35 Å
O ×4; neighbours 1 Te at 1.85 Å, 3 Ca at 2.30–3.04 Å
O ×4; neighbours 1 Te at 1.85 Å, 2 Ca at 2.32–2.55 Å
O ×4; neighbours 1 Te at 1.87 Å, 3 Ca at 2.38–2.45 Å
O ×4; neighbours 1 Te at 1.86 Å, 3 Ca at 2.37–2.54 Å
Volume 83.6 Å³ per formula unit, formation energy -1060 kJ/mol

### K2CeF6
Space group P-62m (No. 189), 9 atoms in the conventional cell
Cell: a = 6.458 Å, c = 3.673 Å
K ×2; neighbours 9 F at 2.57–2.81 Å
Ce ×1; neighbours 9 F at 2.20–2.35 Å
F ×3; neighbours 2 Ce at 2.35 Å, 2 K at 2.57 Å
F ×3; neighbours 1 Ce at 2.20 Å, 4 K at 2.81 Å
Volume 132.7 Å³ per formula unit, formation energy -3154 kJ/mol

### KSrPrMnO6
Space group P4_2/mmc (No. 131), 20 atoms in the conventional cell
Cell: a = 5.679 Å, c = 8.010 Å
K ×2; neighbours 12 O at 2.84–2.89 Å
Sr ×2; neighbours 12 O at 2.78–2.84 Å
Pr ×2; neighbours 6 O at 2.11 Å
Mn ×2; neighbours 6 O at 1.89 Å
O ×4; neighbours 1 Mn at 1.89 Å, 1 Pr at 2.11 Å, 2 Sr at 2.84 Å, 2 K at 2.84 Å
O ×8; neighbours 1 Mn at 1.90 Å, 1 Pr at 2.12 Å, 2 Sr at 2.78 Å, 2 K at 2.89 Å
Volume 129.2 Å³ per formula unit, formation energy -2361 kJ/mol

### NaSrMg14
Space group P-6m2 (No. 187), 16 atoms in the conventional cell
Cell: a = 6.642 Å, c = 10.499 Å
Na ×1; neighbours 12 Mg at 3.22–3.32 Å
Sr ×1; neighbours 12 Mg at 3.32–3.35 Å
Mg ×3; neighbours 10 Mg at 3.17–3.33 Å, 2 Na at 3.32 Å
Mg ×3; neighbours 10 Mg at 3.19–3.46 Å, 2 Sr at 3.32 Å
Mg ×6; neighbours 10 Mg at 3.17–3.42 Å, 1 Na at 3.22 Å, 1 Sr at 3.35 Å
Mg ×2; neighbours 12 Mg at 3.24–3.32 Å
Volume 401.1 Å³ per formula unit, formation energy 93 kJ/mol

### Ca2InNbO6
Space group P2_1/c (No. 14), 20 atoms in the conventional cell
Cell: a = 5.492 Å, b = 5.696 Å, c = 9.592 Å, β = 124.78 °
Ca ×4; neighbours 8 O at 2.32–2.83 Å
Nb ×2; neighbours 6 O at 1.98 Å
In ×2; neighbours 6 O at 2.14 Å
O ×4; neighbours 1 Nb at 1.98 Å, 1 In at 2.14 Å, 2 Ca at 2.32–2.40 Å
O ×4; neighbours 1 Nb at 1.99 Å, 1 In at 2.15 Å, 3 Ca at 2.35–2.83 Å
O ×4; neighbours 1 Nb at 1.98 Å, 1 In at 2.14 Å, 3 Ca at 2.35–2.75 Å
Volume 123.2 Å³ per formula unit, formation energy -2836 kJ/mol

### NpH3
Space group P-3c1 (No. 165), 24 atoms in the conventional cell
Cell: a = 6.495 Å, c = 6.682 Å
Np ×6; neighbours 11 H at 2.16–2.41 Å
H ×2; neighbours 3 Np at 2.16 Å
H ×4; neighbours 3 Np at 2.17 Å
H ×12; neighbours 4 Np at 2.30–2.41 Å
Volume 40.7 Å³ per formula unit, formation energy -169 kJ/mol

### LiFePO4
Space group P2_1/c (No. 14), 84 atoms in the conventional cell
Cell: a = 8.446 Å, b = 7.581 Å, c = 17.301 Å, β = 118.74 °
Li ×4; neighbours 4 O at 1.96–2.00 Å
Li ×4; neighbours 4 O at 1.88–1.95 Å
Li ×4; neighbours 4 O at 1.90–1.95 Å
Fe ×4; neighbours 4 O at 2.01–2.06 Å
Fe ×4; neighbours 5 O at 2.01–2.27 Å
Fe ×4; neighbours 3 O at 1.86 Å
P ×4; neighbours 4 O at 1.53–1.55 Å
P ×4; neighbours 4 O at 1.52–1.55 Å
P ×4; neighbours 4 O at 1.52–1.56 Å
O ×4; neighbours 1 P at 1.53 Å, 1 Li at 1.99 Å, 1 Fe at 2.05 Å
O ×4; neighbours 1 P at 1.52 Å, 1 Li at 1.92 Å, 1 Fe at 2.27 Å
O ×4; neighbours 1 P at 1.53 Å, 1 Li at 1.97 Å, 1 Fe at 2.22 Å
O ×4; neighbours 1 P at 1.55 Å, 1 Fe at 1.87 Å, 1 Li at 1.95 Å
O ×4; neighbours 1 P at 1.55 Å, 1 Li at 1.94 Å, 1 Fe at 2.06 Å
O ×4; neighbours 1 P at 1.53 Å, 1 Li at 1.88 Å, 1 Fe at 2.01 Å
O ×4; neighbours 1 P at 1.54 Å, 1 Li at 2.00 Å, 1 Fe at 2.09 Å
O ×4; neighbours 1 P at 1.55 Å, 1 Fe at 1.86 Å, 1 Li at 1.95 Å
O ×4; neighbours 1 P at 1.53 Å, 1 Li at 1.91 Å, 1 Fe at 2.01 Å
O ×4; neighbours 1 P at 1.54 Å, 1 Li at 1.90 Å, 1 Fe at 2.01 Å
O ×4; neighbours 1 P at 1.56 Å, 1 Fe at 1.87 Å, 1 Li at 1.96 Å
O ×4; neighbours 1 P at 1.52 Å, 1 Li at 1.89 Å, 1 Fe at 2.02 Å
Volume 80.9 Å³ per formula unit, formation energy -1559 kJ/mol